## Crystal structures (calculated, ±5 kJ/mol per atom)

### InMo6Se4S4
Space group P1 (No. 1), 15 atoms in the conventional cell
Cell: a = 6.591 Å, b = 6.598 Å, c = 6.676 Å, α = 95.06 °, β = 91.94 °, γ = 92.27 °
In ×1 at 0.0493 0.0215 0.9254; neighbours 3 S at 2.55–2.66 Å, 3 Se at 2.84–3.30 Å
Mo ×1 at 0.5471 0.2264 0.4144; neighbours 2 S at 2.40–2.52 Å, 3 Se at 2.53–2.59 Å, 4 Mo at 2.67–2.74 Å
Mo ×1 at 0.4091 0.5440 0.2356; neighbours 2 S at 2.42–2.44 Å, 3 Se at 2.51–2.65 Å, 4 Mo at 2.66–2.76 Å
Mo ×1 at 0.2252 0.4194 0.5549; neighbours 3 S at 2.42–2.46 Å, 2 Se at 2.55–2.63 Å, 4 Mo at 2.66–2.71 Å
Mo ×1 at 0.4442 0.7741 0.5903; neighbours 3 S at 2.40–2.57 Å, 2 Se at 2.61–2.64 Å, 4 Mo at 2.67–2.71 Å
Mo ×1 at 0.5784 0.4528 0.7767; neighbours 2 S at 2.39–2.43 Å, 3 Se at 2.54–2.67 Å, 4 Mo at 2.71–2.73 Å
Mo ×1 at 0.7722 0.5864 0.4577; neighbours 2 S at 2.41–2.55 Å, 3 Se at 2.52–2.67 Å, 4 Mo at 2.67–2.76 Å
Se ×1 at 0.7426 0.3612 0.1265; neighbours 4 Mo at 2.55–2.67 Å, 1 In at 3.30 Å
Se ×1 at 0.8703 0.2540 0.6331; neighbours 4 Mo at 2.53–2.67 Å, 1 In at 2.84 Å
Se ×1 at 0.6312 0.8645 0.2643; neighbours 4 Mo at 2.51–2.64 Å
Se ×1 at 0.2472 0.6396 0.8886; neighbours 4 Mo at 2.55–2.65 Å, 1 In at 2.88 Å
S ×1 at 0.2258 0.2189 0.2334; neighbours 3 Mo at 2.40–2.42 Å, 1 In at 2.55 Å
S ×1 at 0.7591 0.7755 0.7825; neighbours 3 Mo at 2.39–2.41 Å, 1 In at 2.56 Å
S ×1 at 0.1285 0.7221 0.3900; neighbours 4 Mo at 2.43–2.55 Å
S ×1 at 0.3699 0.1395 0.7265; neighbours 4 Mo at 2.43–2.57 Å, 1 In at 2.66 Å
Volume 288.7 Å³ per formula unit, formation energy -947 kJ/mol

### Na2Ga4Si3Ge4S9O48
Space group P1 (No. 1), 210 atoms in the conventional cell
Cell: a = 8.159 Å, b = 14.098 Å, c = 21.684 Å, α = 90.35 °, β = 90.06 °, γ = 90.19 °
Na: neighbours 6 to 8 O at 2.25–3.02 Å
Ga: neighbours 6 O at 1.76–2.23 Å
Si: neighbours 4 O at 1.56–1.68 Å
Ge: neighbours 4 to 6 O at 1.70–2.20 Å
S: neighbours 4 O at 1.43–1.52 Å
O: neighbours 0 to 1 Si at 1.56–1.68 Å, 0 to 1 Ga at 1.76–2.23 Å, 0 to 1 Na at 2.25–3.02 Å, 0 to 1 Ge at 1.70–2.20 Å, 0 to 1 S at 1.43–1.52 Å
Volume 831.4 Å³ per formula unit, formation energy -12685 kJ/mol

### Hf2OsRh
Space group Fm-3m (No. 225), 16 atoms in the conventional cell
Cell: a = 6.472 Å
Hf ×8 at 0.7500 0.2500 0.7500; neighbours 4 Rh at 2.80 Å, 4 Os at 2.80 Å, 6 Hf at 3.24 Å
Os ×4 at 0.5000 0.0000 0.0000; neighbours 8 Hf at 2.80 Å, 6 Rh at 3.24 Å
Rh ×4 at 0.5000 0.5000 0.0000; neighbours 8 Hf at 2.80 Å, 6 Os at 3.24 Å
Volume 67.8 Å³ per formula unit, formation energy -308 kJ/mol
Same arrangement of atoms: Nb2ReCu, MnPt2Al, ScIr2Al, YAg2In

### Li2CoP2O7
Space group P1 (No. 1), 48 atoms in the conventional cell
Cell: a = 6.490 Å, b = 9.132 Å, c = 10.130 Å, α = 66.74 °, β = 87.47 °, γ = 72.80 °
Li ×1 at 0.6675 0.9368 0.6132; neighbours 4 O at 1.92–2.19 Å
Li ×1 at 0.9490 0.2536 0.4802; neighbours 4 O at 1.94–2.22 Å
Li ×1 at 0.8976 0.4874 0.9317; neighbours 4 O at 1.98–2.22 Å
Li ×1 at 0.4352 0.4940 0.0361; neighbours 5 O at 1.94–2.21 Å
Li ×1 at 0.7072 0.1713 0.9387; neighbours 4 O at 2.00–2.06 Å
Li ×1 at 0.3519 0.0751 0.3803; neighbours 4 O at 1.87–2.09 Å
Li ×1 at 0.0869 0.8447 0.4882; neighbours 3 O at 1.87–2.10 Å
Li ×1 at 0.0929 0.9074 0.0640; neighbours 5 O at 2.00–2.43 Å
Co ×1 at 0.3711 0.4740 0.7538; neighbours 6 O at 2.01–2.18 Å
Co ×1 at 0.6304 0.5153 0.2563; neighbours 6 O at 2.05–2.16 Å
Co ×1 at 0.7143 0.8924 0.2256; neighbours 6 O at 2.01–2.39 Å
Co ×1 at 0.2789 0.0887 0.7733; neighbours 6 O at 2.00–2.45 Å
P ×1 at 0.1242 0.5505 0.2976; neighbours 4 O at 1.51–1.61 Å
P ×1 at 0.6843 0.8104 0.9454; neighbours 4 O at 1.50–1.62 Å
P ×1 at 0.4350 0.3008 0.5326; neighbours 4 O at 1.50–1.59 Å
P ×1 at 0.9113 0.1892 0.2007; neighbours 4 O at 1.50–1.64 Å
P ×1 at 0.3026 0.1757 0.0571; neighbours 4 O at 1.50–1.62 Å
P ×1 at 0.0881 0.7910 0.8089; neighbours 4 O at 1.51–1.64 Å
P ×1 at 0.5738 0.7039 0.4758; neighbours 4 O at 1.51–1.58 Å
P ×1 at 0.8932 0.4160 0.7055; neighbours 4 O at 1.51–1.58 Å
O ×1 at 0.3065 0.5241 0.2033; neighbours 1 P at 1.51 Å, 1 Li at 1.94 Å, 1 Co at 2.16 Å
O ×1 at 0.4136 0.3025 0.9700; neighbours 1 P at 1.51 Å, 2 Li at 2.02–2.15 Å, 1 Co at 2.10 Å
O ×1 at 0.7111 0.3342 0.1747; neighbours 1 P at 1.50 Å, 1 Co at 2.05 Å, 1 Li at 2.09 Å
O ×1 at 0.9946 0.2618 0.6755; neighbours 1 P at 1.51 Å, 1 Co at 2.02 Å, 1 Li at 2.05 Å
O ×1 at 0.5612 0.9108 0.7981; neighbours 1 P at 1.52 Å, 1 Li at 1.92 Å, 1 Co at 2.00 Å
O ×1 at 0.9173 0.7073 0.9135; neighbours 2 P at 1.62–1.64 Å, 1 Li at 1.98 Å
O ×1 at 0.0244 0.0985 0.3518; neighbours 1 P at 1.52 Å, 3 Li at 2.09–2.22 Å
O ×1 at 0.2482 0.0803 0.9789; neighbours 1 P at 1.50 Å, 1 Li at 2.01 Å, 1 Co at 2.06 Å
O ×1 at 0.1136 0.9171 0.8630; neighbours 1 P at 1.51 Å, 1 Li at 2.00 Å, 1 Co at 2.05 Å
O ×1 at 0.0234 0.7347 0.2679; neighbours 1 P at 1.52 Å, 1 Co at 2.04 Å, 1 Li at 2.17 Å
O ×1 at 0.7835 0.5535 0.5529; neighbours 2 P at 1.58 Å
O ×1 at 0.4430 0.2752 0.6912; neighbours 1 P at 1.53 Å, 2 Co at 2.07–2.15 Å
O ×1 at 0.6353 0.3300 0.4603; neighbours 1 P at 1.50 Å, 1 Li at 1.94 Å, 1 Co at 2.08 Å
O ×1 at 0.4245 0.0640 0.2028; neighbours 1 P at 1.51 Å, 1 Li at 1.87 Å, 1 Co at 2.01 Å
O ×1 at 0.8756 0.0712 0.1381; neighbours 1 P at 1.52 Å, 2 Li at 2.06–2.08 Å, 1 Co at 2.08 Å
O ×1 at 0.5989 0.6724 0.0422; neighbours 1 P at 1.50 Å, 1 Co at 2.05 Å, 1 Li at 2.21 Å
O ×1 at 0.0745 0.2799 0.0930; neighbours 2 P at 1.62–1.64 Å, 1 Li at 2.00 Å
O ×1 at 0.2384 0.4667 0.4595; neighbours 2 P at 1.59–1.61 Å
O ×1 at 0.6216 0.8620 0.4642; neighbours 1 P at 1.52 Å, 2 Li at 1.95–2.09 Å, 1 Co at 2.39 Å
O ×1 at 0.7176 0.4005 0.8113; neighbours 1 P at 1.53 Å, 2 Li at 2.00–2.22 Å, 1 Co at 2.18 Å
O ×1 at 0.2896 0.6437 0.8425; neighbours 1 P at 1.51 Å, 1 Li at 1.97 Å, 1 Co at 2.01 Å
O ×1 at 0.0492 0.4794 0.7580; neighbours 1 P at 1.51 Å, 1 Li at 1.99 Å, 1 Co at 2.07 Å
O ×1 at 0.3793 0.6751 0.5568; neighbours 1 P at 1.51 Å, 1 Li at 2.00 Å, 1 Co at 2.12 Å
O ×1 at 0.9837 0.8679 0.6568; neighbours 1 P at 1.51 Å, 2 Li at 1.87–1.97 Å
O ×1 at 0.5622 0.7095 0.3232; neighbours 1 P at 1.53 Å, 2 Co at 2.06–2.08 Å
O ×1 at 0.7238 0.9232 0.0120; neighbours 1 P at 1.52 Å, 2 Li at 2.06–2.43 Å, 1 Co at 2.07 Å
O ×1 at 0.9624 0.4587 0.3041; neighbours 1 P at 1.51 Å, 1 Li at 2.04 Å, 1 Co at 2.09 Å
O ×1 at 0.3790 0.1534 0.5248; neighbours 1 P at 1.52 Å, 2 Li at 1.90–2.19 Å, 1 Co at 2.45 Å
Volume 131.3 Å³ per formula unit, formation energy -2794 kJ/mol

### Na4YSnSi2PO12
Space group P1 (No. 1), 42 atoms in the conventional cell
Cell: a = 8.958 Å, b = 8.983 Å, c = 9.073 Å, α = 60.43 °, β = 60.89 °, γ = 60.91 °
Na ×1 at 0.4126 0.1012 0.7861; neighbours 6 O at 2.27–2.94 Å
Na ×1 at 0.7724 0.4370 0.1129; neighbours 6 O at 2.23–2.81 Å
Na ×1 at 0.0929 0.7456 0.3750; neighbours 6 O at 2.21–2.77 Å
Na ×1 at 0.2612 0.6439 0.9127; neighbours 7 O at 2.35–2.91 Å
Na ×1 at 0.8851 0.2479 0.6011; neighbours 7 O at 2.38–2.73 Å
Na ×1 at 0.6294 0.8900 0.2537; neighbours 8 O at 2.38–2.94 Å
Na ×1 at 0.4612 0.5513 0.4947; neighbours 6 O at 2.32–2.93 Å
Na ×1 at 0.0010 0.0248 0.9851; neighbours 6 O at 2.35–2.93 Å
Y ×1 at 0.6653 0.6432 0.6415; neighbours 6 O at 2.13–2.33 Å
Y ×1 at 0.1485 0.1364 0.1746; neighbours 7 O at 2.14–2.94 Å
Si ×1 at 0.7336 0.0505 0.4625; neighbours 4 O at 1.60–1.67 Å
Si ×1 at 0.4558 0.7357 0.0626; neighbours 4 O at 1.60–1.66 Å
Si ×1 at 0.2326 0.9453 0.5389; neighbours 4 O at 1.59–1.66 Å
Si ×1 at 0.9631 0.5611 0.2304; neighbours 4 O at 1.58–1.65 Å
Sn ×1 at 0.3449 0.3489 0.3502; neighbours 6 O at 1.99–2.19 Å
Sn ×1 at 0.8473 0.8536 0.8584; neighbours 6 O at 2.01–2.19 Å
P ×1 at 0.0508 0.4396 0.7450; neighbours 4 O at 1.52–1.55 Å
P ×1 at 0.5546 0.2421 0.9565; neighbours 4 O at 1.51–1.55 Å
O ×1 at 0.9079 0.4247 0.7122; neighbours 1 P at 1.52 Å, 1 Y at 2.23 Å, 1 Na at 2.38 Å
O ×1 at 0.7775 0.8586 0.4530; neighbours 1 Si at 1.61 Å, 1 Y at 2.15 Å, 2 Na at 2.34–2.56 Å
O ×1 at 0.5082 0.6917 0.8897; neighbours 1 Si at 1.60 Å, 1 Y at 2.13 Å, 1 Na at 2.35 Å
O ×1 at 0.1856 0.9061 0.4158; neighbours 1 Si at 1.59 Å, 1 Y at 2.18 Å, 2 Na at 2.21–2.93 Å
O ×1 at 0.4204 0.1557 0.0072; neighbours 1 P at 1.51 Å, 1 Y at 2.20 Å, 2 Na at 2.33–2.94 Å
O ×1 at 0.0298 0.4185 0.1393; neighbours 1 Si at 1.58 Å, 1 Y at 2.14 Å, 2 Na at 2.35–2.91 Å
O ×1 at 0.1367 0.5420 0.2656; neighbours 1 Si at 1.65 Å, 1 Sn at 2.00 Å, 2 Na at 2.28–2.64 Å
O ×1 at 0.2253 0.1602 0.4409; neighbours 1 Si at 1.66 Å, 1 Sn at 2.06 Å, 1 Na at 2.55 Å, 1 Y at 2.94 Å
O ×1 at 0.5235 0.2837 0.1174; neighbours 1 P at 1.55 Å, 1 Sn at 2.09 Å, 1 Na at 2.92 Å
O ×1 at 0.7506 0.0204 0.6511; neighbours 1 Si at 1.67 Å, 1 Sn at 2.02 Å, 2 Na at 2.52–2.60 Å
O ×1 at 0.6270 0.7809 0.0388; neighbours 1 Si at 1.66 Å, 1 Sn at 2.01 Å, 2 Na at 2.57–2.59 Å
O ×1 at 0.9731 0.6152 0.7889; neighbours 1 P at 1.55 Å, 1 Sn at 2.13 Å, 1 Na at 2.73 Å
O ×1 at 0.7842 0.5481 0.4044; neighbours 1 Si at 1.62 Å, 1 Y at 2.28 Å, 3 Na at 2.39–2.61 Å
O ×1 at 0.4243 0.8014 0.5587; neighbours 1 Si at 1.60 Å, 1 Y at 2.19 Å, 3 Na at 2.42–2.72 Å
O ×1 at 0.5419 0.4100 0.7891; neighbours 1 P at 1.53 Å, 1 Y at 2.33 Å, 3 Na at 2.54–2.73 Å
O ×1 at 0.8649 0.1501 0.2838; neighbours 1 Si at 1.60 Å, 1 Y at 2.20 Å, 2 Na at 2.23–2.93 Å
O ×1 at 0.2660 0.8986 0.0780; neighbours 1 Si at 1.61 Å, 1 Y at 2.28 Å, 3 Na at 2.43–2.50 Å
O ×1 at 0.1054 0.2685 0.8956; neighbours 1 P at 1.52 Å, 1 Y at 2.35 Å, 3 Na at 2.37–2.81 Å
O ×1 at 0.2175 0.4512 0.5731; neighbours 1 P at 1.55 Å, 1 Sn at 2.19 Å, 3 Na at 2.42–2.94 Å
O ×1 at 0.5211 0.1763 0.4831; neighbours 1 Si at 1.64 Å, 1 Sn at 1.99 Å, 1 Na at 2.27 Å
O ×1 at 0.4524 0.5520 0.2428; neighbours 1 Si at 1.65 Å, 1 Sn at 2.06 Å, 3 Na at 2.32–2.77 Å
O ×1 at 0.0748 0.9255 0.7359; neighbours 1 Si at 1.64 Å, 1 Sn at 2.04 Å, 3 Na at 2.50–2.55 Å
O ×1 at 0.7450 0.1003 0.9189; neighbours 1 P at 1.55 Å, 1 Sn at 2.19 Å, 3 Na at 2.35–2.65 Å
O ×1 at 0.9247 0.7622 0.0749; neighbours 1 Si at 1.65 Å, 1 Sn at 2.05 Å, 3 Na at 2.38–2.55 Å
Volume 262.5 Å³ per formula unit, formation energy -5586 kJ/mol

### CuDyMo2O8
Space group Pbca (No. 61), 96 atoms in the conventional cell
Cell: a = 9.647 Å, b = 14.547 Å, c = 10.174 Å
Dy ×8 at 0.2766 0.6049 0.0327; neighbours 8 O at 2.29–2.43 Å
Cu ×8 at 0.6890 0.3080 0.3194; neighbours 3 O at 1.88–2.10 Å
Mo ×8 at 0.1740 0.8474 0.8953; neighbours 4 O at 1.74–1.80 Å
Mo ×8 at 0.4978 0.0558 0.7786; neighbours 4 O at 1.75–1.82 Å
O ×8 at 0.6143 0.9986 0.3322; neighbours 1 Mo at 1.75 Å, 1 Dy at 2.32 Å
O ×8 at 0.7397 0.2297 0.9929; neighbours 1 Mo at 1.80 Å, 1 Cu at 1.91 Å, 1 Dy at 2.43 Å
O ×8 at 0.7260 0.8200 0.7674; neighbours 1 Mo at 1.77 Å, 1 Cu at 2.10 Å, 1 Dy at 2.36 Å
O ×8 at 0.3889 0.8727 0.3224; neighbours 1 Mo at 1.82 Å, 1 Cu at 1.88 Å, 1 Dy at 2.42 Å
O ×8 at 0.7798 0.4613 0.5748; neighbours 1 Mo at 1.74 Å, 1 Dy at 2.36 Å
O ×8 at 0.4100 0.4733 0.6321; neighbours 1 Mo at 1.75 Å, 1 Dy at 2.36 Å
O ×8 at 0.3993 0.3736 0.3847; neighbours 1 Mo at 1.77 Å, 1 Dy at 2.29 Å
O ×8 at 0.4946 0.6636 0.0873; neighbours 1 Mo at 1.75 Å, 1 Dy at 2.34 Å
Volume 178.5 Å³ per formula unit, formation energy -2631 kJ/mol

### Ta2CdBi
Space group F-43m (No. 216), 16 atoms in the conventional cell
Cell: a = 6.898 Å
Ta ×4 at 0.0000 0.5000 0.5000; neighbours 4 Ta at 2.99 Å, 4 Cd at 2.99 Å, 6 Bi at 3.45 Å
Ta ×4 at 0.7500 0.2500 0.2500; neighbours 4 Ta at 2.99 Å, 4 Bi at 2.99 Å, 6 Cd at 3.45 Å
Cd ×4 at 0.2500 0.7500 0.7500; neighbours 10 Ta at 2.99–3.45 Å, 4 Bi at 2.99 Å
Bi ×4 at 0.5000 0.5000 0.5000; neighbours 10 Ta at 2.99–3.45 Å, 4 Cd at 2.99 Å
Volume 82.1 Å³ per formula unit, formation energy 282 kJ/mol
Same arrangement of atoms: Nb2MoTc, Mn2RuSi, Na2HgSn, Li2IrGa

### SrNiNdO4
Space group Cmcm (No. 63), 28 atoms in the conventional cell
Cell: a = 5.332 Å, b = 12.126 Å, c = 5.356 Å
Sr ×4 at 0.5000 0.6058 0.7500; neighbours 9 O at 2.39–2.69 Å
Nd ×4 at 0.0000 0.6160 0.2500; neighbours 9 O at 2.33–2.72 Å
Ni ×4 at 0.0000 0.7494 0.7500; neighbours 6 O at 1.89–2.10 Å
O ×4 at 0.5000 0.9241 0.2500; neighbours 1 Ni at 2.10 Å, 3 Nd at 2.33–2.72 Å, 2 Sr at 2.69 Å
O ×4 at 0.0000 0.9086 0.7500; neighbours 1 Ni at 1.93 Å, 3 Sr at 2.39–2.68 Å, 2 Nd at 2.68 Å
O ×8 at 0.7500 0.7500 0.5000; neighbours 2 Ni at 1.89 Å, 2 Nd at 2.49 Å, 2 Sr at 2.57 Å
Volume 86.6 Å³ per formula unit, formation energy -1800 kJ/mol